Crystal structures (computed, ±5 kJ/mol per atom)

### Rb3Ce2N9O27
Space group P4_132 (No. 213), 164 atoms in the conventional cell
Cell: a = 13.711 Å
Rb ×12 at 0.3063 0.4437 0.8750; neighbours 10 O at 2.91–3.24 Å
Ce ×8 at 0.6952 0.3048 0.8048; neighbours 12 O at 2.57–2.72 Å
N ×12 at 0.7659 0.6250 0.5159; neighbours 3 O at 1.24–1.27 Å
N ×24 at 0.8453 0.3911 0.6712; neighbours 3 O at 1.23–1.26 Å
O ×24 at 0.0058 0.1515 0.1540; neighbours 1 N at 1.24 Å, 1 Ce at 2.72 Å, 1 Rb at 3.06 Å
O ×24 at 0.3268 0.0712 0.2469; neighbours 1 N at 1.26 Å, 1 Ce at 2.58 Å, 1 Rb at 3.24 Å
O ×24 at 0.4513 0.3989 0.5647; neighbours 1 N at 1.26 Å, 1 Ce at 2.57 Å, 1 Rb at 3.00 Å
O ×24 at 0.0732 0.3841 0.4057; neighbours 1 N at 1.23 Å, 2 Rb at 2.91–2.97 Å
O ×12 at 0.5498 0.2002 0.8750; neighbours 1 N at 1.27 Å, 2 Ce at 2.64 Å
Volume 644.4 Å³ per formula unit, formation energy -4193 kJ/mol

---

### CeNS2O8
Space group P-1 (No. 2), 24 atoms in the conventional cell
Cell: a = 5.556 Å, b = 6.620 Å, c = 9.159 Å, α = 76.87 °, β = 84.01 °, γ = 89.00 °
Ce ×2 at 0.2833 0.8205 0.7684; neighbours 8 O at 2.25–2.38 Å
S ×2 at 0.2624 0.2613 0.9604; neighbours 4 O at 1.46–1.48 Å
S ×2 at 0.2465 0.1894 0.4214; neighbours 4 O at 1.47–1.48 Å
N ×2 at 0.1942 0.7033 0.2333
O ×2 at 0.3419 0.0219 0.3486; neighbours 1 S at 1.48 Å, 1 Ce at 2.38 Å
O ×2 at 0.9571 0.8128 0.9372; neighbours 1 S at 1.48 Å, 1 Ce at 2.25 Å
O ×2 at 0.4595 0.2805 0.0520; neighbours 1 S at 1.47 Å, 1 Ce at 2.27 Å
O ×2 at 0.3270 0.1114 0.8688; neighbours 1 S at 1.46 Å, 1 Ce at 2.34 Å
O ×2 at 0.2167 0.4639 0.8652; neighbours 1 S at 1.46 Å, 1 Ce at 2.35 Å
O ×2 at 0.1916 0.1097 0.5841; neighbours 1 S at 1.47 Å, 1 Ce at 2.33 Å
O ×2 at 0.4473 0.3429 0.3867; neighbours 1 S at 1.48 Å, 1 Ce at 2.37 Å
O ×2 at 0.9738 0.7203 0.6411; neighbours 1 S at 1.47 Å, 1 Ce at 2.36 Å
Volume 163.1 Å³ per formula unit, formation energy -1805 kJ/mol

---

### Ce4N2Se3
Space group Pnma (No. 62), 36 atoms in the conventional cell
Cell: a = 6.983 Å, b = 11.326 Å, c = 10.816 Å
Ce ×4 at 0.1036 0.2500 0.3331; neighbours 2 N at 2.31 Å, 4 Se at 3.05–3.09 Å
Ce ×4 at 0.2092 0.2500 0.9689; neighbours 2 N at 2.31 Å, 6 Se at 2.94–4.05 Å
Ce ×8 at 0.1596 0.0527 0.6162; neighbours 2 N at 2.28–2.36 Å, 5 Se at 3.16–3.36 Å
Se ×4 at 0.4215 0.2500 0.7342; neighbours 6 Ce at 2.94–3.22 Å
Se ×8 at 0.0610 0.9191 0.8647; neighbours 7 Ce at 3.05–4.05 Å
N ×8 at 0.0552 0.8785 0.5359; neighbours 4 Ce at 2.28–2.36 Å
Volume 213.8 Å³ per formula unit, formation energy -1765 kJ/mol

---

### Ce5Si3N9
Space group Cmce (No. 64), 136 atoms in the conventional cell
Cell: a = 10.511 Å, b = 11.262 Å, c = 15.810 Å
Ce ×8 at 0.0000 0.4859 0.6655; neighbours 7 N at 2.45–2.62 Å
Ce ×8 at 0.0000 0.5060 0.8883; neighbours 10 N at 2.36–3.06 Å
Ce ×8 at 0.2039 0.0000 0.0000; neighbours 6 N at 2.38–2.75 Å
Ce ×16 at 0.2109 0.7565 0.6306; neighbours 9 N at 2.44–3.32 Å
Si ×8 at 0.0000 0.7732 0.2745; neighbours 4 N at 1.70 Å
Si ×8 at 0.0000 0.7395 0.9835; neighbours 4 N at 1.74–1.76 Å
Si ×8 at 0.2500 0.0359 0.7500; neighbours 4 N at 1.72 Å
N ×16 at 0.1326 0.6459 0.9989; neighbours 1 Si at 1.76 Å, 5 Ce at 2.38–2.91 Å
N ×16 at 0.8746 0.6336 0.7591; neighbours 2 Si at 1.70 Å, 4 Ce at 2.59–2.82 Å
N ×8 at 0.0000 0.8637 0.0493; neighbours 1 Si at 1.74 Å, 5 Ce at 2.50–2.90 Å
N ×16 at 0.7635 0.9648 0.8464; neighbours 1 Si at 1.73 Å, 5 Ce at 2.44–3.32 Å
N ×8 at 0.0000 0.8419 0.7043; neighbours 1 Si at 1.71 Å, 4 Ce at 2.36–2.68 Å
N ×8 at 0.0000 0.7772 0.8770; neighbours 2 Si at 1.72–1.74 Å, 4 Ce at 2.45–3.06 Å
Volume 233.9 Å³ per formula unit, formation energy -2475 kJ/mol